# Relaxed crystal structure (calculated, from a machine-learned potential, ±0.03 eV per atom)

### NbO3
Space group P2_1 (No. 4), 8 atoms in the conventional cell
Cell: a = 3.741 Å, b = 5.553 Å, c = 5.560 Å, β = 91.39 °
Nb ×2 at 0.0152 0.4842 0.7302; neighbours 6 O at 1.86–2.15 Å
O ×2 at 0.0032 0.2095 0.5375; neighbours 2 Nb at 1.86–1.94 Å
O ×2 at 0.9964 0.8037 0.9473; neighbours 2 Nb at 2.06–2.15 Å
O ×2 at 0.4888 0.0026 0.1928; neighbours 2 Nb at 1.90–1.95 Å
Volume 57.7 Å³ per formula unit, formation energy -8.35 eV per formula unit